Isostructural NaMg6M, M = Ti, Zr and Hf, P4/mmm (No. 123) (computed, ±1.2 kcal/mol per atom)

- NaMg6Ti: a 6.397 Å, c 4.428 Å, volume per formula unit 181.2 Å³, M–Mg distance 3.07 Å, formation energy 24 kcal/mol
- NaMg6Zr: a 6.464 Å, c 4.480 Å, volume per formula unit 187.2 Å³, M–Mg distance 3.13 Å, formation energy 15 kcal/mol
- NaMg6Hf: a 6.436 Å, c 4.474 Å, volume per formula unit 185.3 Å³, M–Mg distance 3.12 Å, formation energy 23 kcal/mol

* * *

Isostructural NaMg14T, T = Ti, V, Mn, Co, Ni, Cu and Zn, P-6m2 (No. 187) (±0.05 eV/atom)

compound: NaMg14Ti, NaMg14V, NaMg14Mn, NaMg14Co, NaMg14Ni, NaMg14Cu, NaMg14Zn
a (Å): 6.410, 6.381, 6.383, 6.323, 6.311, 6.338, 6.355
c (Å): 10.182, 10.205, 10.255, 10.119, 10.113, 10.194, 10.301
volume per formula unit (Å³): 362.3, 359.8, 361.8, 350.3, 348.8, 354.6, 360.3
T–Mg distance (Å): 3.06, 3.04, 3.08, 2.95, 2.93, 3.00, 3.07
formation energy (eV/atom): 0.068, 0.106, 0.055, 0.088, 0.053, 0.049, 0.031